Mixtures of solids and their lowest-energy products at 0 K (computed)

TlBr + Cu: no products of lower energy found
GdN + Be3N2: no products of lower energy found
TlI3 + 3 K ⟶ Tl + 3 KI   -8.88 ± 0.14 eV


Ce2Se3 + Re: no products of lower energy found
WSe2 + Sc2Se3: no products of lower energy found


NbI5 + LuI3: no products of lower energy found
CsF + BF3 = CsBF4   −182 ± 4 kJ/mol
6 HgF2 + 2 Mo = 3 Hg2F2 + 2 MoF3   −637 ± 40 kJ/mol


3 CdI2 + 2 La -> 3 Cd + 2 LaI3
Formation energies (kcal/mol): CdI2 -49.12; La 0.00; Cd 0.00; LaI3 -160.92.
ΔE = 3×(0.00) + 2×(-160.92) − 3×(-49.12) − 2×(0.00) ≈ -174 ± 5 kcal/mol

6 TaI5 + 10 Bi -> 7 BiI + 3 BiI3 + 2 Ta3I7
Formation energies (kcal/mol): TaI5 -70.1; Bi 0.0; BiI -12.7; BiI3 -36.6; Ta3I7 -128.8.
ΔE = 7×(-12.7) + 3×(-36.6) + 2×(-128.8) − 6×(-70.1) − 10×(0.0) ≈ -36 ± 18 kcal/mol

Sm2Se3 + Os: no products of lower energy found


Ce2Te3 + 6 Cs → 2 Ce + 3 Cs2Te   -2.20 ± 0.4 eV
CaBr2 + PdBr2: no products of lower energy found


4 MoCl4 + 8 Co = 5 CoCl2 + 3 MoCl2 + MoCo3   -661 ± 50 kJ/mol
BiBr3 + PBr3: no products of lower energy found
NdF3 + U: no products of lower energy found
K2S + Ce2S3 = 2 KCeS2   -115 ± 18 kJ/mol
3 RuTe2 + 13 Sn = Ru3Sn7 + 6 SnTe   -204 ± 80 kJ/mol
KI + 2 SrI2 = KSr2I5   -7 ± 6 kJ/mol
PmCl3 + 3 Cs = Pm + 3 CsCl   -362 ± 13 kJ/mol
AsF5 + AgF = AgAsF6   -98 ± 6 kJ/mol